## Relaxed crystal structures (calculated, machine-learned potential, ±0.05 eV/atom)

### Li3Mn4P6O24
Space group P1 (No. 1), 37 atoms in the conventional cell
Cell: a = 6.057 Å, b = 7.953 Å, c = 8.818 Å, α = 92.59 °, β = 105.59 °, γ = 104.37 °
Li ×1; neighbours 4 O at 1.87–2.07 Å
Li ×1; neighbours 5 O at 1.90–2.30 Å
Li ×1; neighbours 4 O at 1.88–2.09 Å
Mn ×1; neighbours 6 O at 1.81–2.02 Å
Mn ×1; neighbours 6 O at 1.83–1.99 Å
Mn ×1; neighbours 6 O at 1.81–1.99 Å
Mn ×1; neighbours 6 O at 1.87–2.27 Å
P ×1; neighbours 4 O at 1.54 Å
P ×1; neighbours 4 O at 1.49–1.56 Å
P ×1; neighbours 4 O at 1.46–1.61 Å
P ×1; neighbours 4 O at 1.47–1.62 Å
P ×1; neighbours 4 O at 1.47–1.59 Å
P ×1; neighbours 4 O at 1.53–1.55 Å
O ×1; neighbours 1 P at 1.55 Å, 1 Mn at 1.81 Å
O ×1; neighbours 1 P at 1.56 Å, 2 Mn at 1.91–2.27 Å
O ×1; neighbours 1 P at 1.55 Å, 1 Mn at 1.93 Å
O ×1; neighbours 1 P at 1.54 Å, 1 Mn at 1.92 Å, 1 Li at 2.07 Å
O ×1; neighbours 1 P at 1.54 Å, 1 Mn at 1.85 Å
O ×1; neighbours 1 P at 1.55 Å, 1 Mn at 1.97 Å, 1 Li at 2.30 Å
O ×1; neighbours 1 P at 1.56 Å, 1 Mn at 1.83 Å
O ×1; neighbours 1 P at 1.49 Å, 2 Li at 1.87–2.22 Å
O ×1; neighbours 1 P at 1.55 Å, 1 Mn at 1.91 Å, 1 Li at 2.03 Å
O ×1; neighbours 1 P at 1.61 Å, 2 Mn at 1.92–1.99 Å
O ×1; neighbours 1 P at 1.56 Å, 1 Mn at 1.85 Å, 1 Li at 2.09 Å
O ×1; neighbours 1 P at 1.46 Å, 1 Li at 1.90 Å
O ×1; neighbours 1 P at 1.53 Å, 1 Li at 2.07 Å, 1 Mn at 2.15 Å
O ×1; neighbours 1 P at 1.55 Å, 1 Mn at 1.81 Å
O ×1; neighbours 1 P at 1.62 Å, 2 Mn at 1.97–1.99 Å
O ×1; neighbours 1 P at 1.55 Å, 1 Mn at 1.83 Å
O ×1; neighbours 1 P at 1.47 Å, 2 Li at 1.93–1.99 Å
O ×1; neighbours 1 P at 1.56 Å, 1 Mn at 1.86 Å
O ×1; neighbours 1 P at 1.53 Å, 1 Mn at 1.96 Å, 1 Li at 2.13 Å
O ×1; neighbours 1 P at 1.47 Å, 1 Li at 1.88 Å
O ×1; neighbours 1 P at 1.54 Å, 1 Mn at 1.85 Å
O ×1; neighbours 1 P at 1.54 Å, 1 Mn at 1.87 Å
O ×1; neighbours 1 P at 1.59 Å, 2 Mn at 1.92–2.02 Å
O ×1; neighbours 1 P at 1.53 Å, 1 Mn at 1.87 Å, 1 Li at 2.09 Å
Volume 393.5 Å³ per formula unit, formation energy −2.262 eV/atom

### MgMn2FeWO6
Space group P1 (No. 1), 11 atoms in the conventional cell
Cell: a = 5.362 Å, b = 5.414 Å, c = 5.420 Å, α = 117.41 °, β = 103.30 °, γ = 107.49 °
Mg ×1; neighbours 6 O at 2.01–2.42 Å
Mn ×1; neighbours 6 O at 2.12–2.36 Å
Mn ×1; neighbours 5 O at 2.09–2.33 Å
Fe ×1; neighbours 6 O at 1.99–2.34 Å
W ×1; neighbours 6 O at 1.97–2.18 Å
O ×1; neighbours 1 W at 2.01 Å, 1 Mg at 2.01 Å, 2 Mn at 2.09–2.27 Å, 1 Fe at 2.34 Å
O ×1; neighbours 1 Mg at 2.06 Å, 2 Mn at 2.11–2.14 Å, 1 Fe at 2.17 Å, 1 W at 2.18 Å
O ×1; neighbours 1 Fe at 2.01 Å, 2 Mn at 2.12–2.15 Å, 1 W at 2.16 Å, 1 Mg at 2.42 Å
O ×1; neighbours 1 Fe at 2.09 Å, 1 W at 2.10 Å, 2 Mn at 2.12–2.33 Å, 1 Mg at 2.13 Å
O ×1; neighbours 1 W at 1.97 Å, 1 Mg at 2.06 Å, 2 Mn at 2.11–2.36 Å, 1 Fe at 2.27 Å
O ×1; neighbours 1 W at 1.97 Å, 1 Fe at 1.99 Å, 1 Mg at 2.17 Å, 1 Mn at 2.17 Å
Volume 120.0 Å³ per formula unit, formation energy −1.935 eV/atom

### Mn4AuHg3
Space group P4/mmm (No. 123), 8 atoms in the conventional cell
Cell: a = 3.259 Å, c = 13.218 Å
Mn ×2; neighbours 4 Au at 2.76 Å, 4 Hg at 2.87 Å, 6 Mn at 3.05–3.39 Å
Mn ×2; neighbours 8 Hg at 2.86 Å, 6 Mn at 3.26–3.39 Å
Hg ×2; neighbours 8 Mn at 2.86 Å, 1 Au at 3.23 Å, 4 Hg at 3.26 Å
Hg ×1; neighbours 8 Mn at 2.86 Å, 4 Hg at 3.26 Å
Au ×1; neighbours 8 Mn at 2.76 Å, 2 Hg at 3.23 Å, 4 Au at 3.26 Å
Volume 140.4 Å³ per formula unit, formation energy −0.090 eV/atom

### HgCN2Cl2O
Space group P-1 (No. 2), 28 atoms in the conventional cell
Cell: a = 6.661 Å, b = 9.631 Å, c = 10.207 Å, α = 65.62 °, β = 76.11 °, γ = 75.45 °
Hg ×2; neighbours 3 Cl at 2.27–3.16 Å
Hg ×2; neighbours 4 Cl at 2.27–3.21 Å
C ×2; neighbours 1 O at 1.16 Å, 1 N at 1.23 Å
C ×2; neighbours 1 O at 1.19 Å, 2 N at 1.37 Å
N ×2; neighbours 1 C at 1.23 Å, 1 N at 1.39 Å
N ×2; neighbours 2 N at 1.25–1.39 Å
N ×2; neighbours 1 N at 1.32 Å, 1 C at 1.37 Å
N ×2; neighbours 1 N at 1.32 Å, 1 C at 1.37 Å
Cl ×2; neighbours 2 Hg at 2.27–3.21 Å
Cl ×2; neighbours 1 Hg at 2.28 Å
Cl ×2; neighbours 3 Hg at 2.31–3.16 Å
Cl ×2; neighbours 1 Hg at 2.27 Å
O ×2; neighbours 1 C at 1.16 Å
O ×2; neighbours 1 C at 1.19 Å
Volume 142.6 Å³ per formula unit, formation energy −0.079 eV/atom

### CaNi4Sn2
Space group I4/mcm (No. 140), 28 atoms in the conventional cell
Cell: a = 7.656 Å, c = 7.786 Å
Ca ×4; neighbours 8 Ni at 3.03 Å, 8 Sn at 3.48 Å, 2 Ca at 3.89 Å
Ni ×16; neighbours 5 Ni at 2.52–3.05 Å, 4 Sn at 2.54–2.62 Å, 2 Ca at 3.03 Å
Sn ×8; neighbours 8 Ni at 2.54–2.62 Å, 1 Sn at 3.41 Å, 4 Ca at 3.48 Å
Volume 114.1 Å³ per formula unit, formation energy −0.390 eV/atom
Same arrangement of atoms: PrNi4Sn2, SmNi4Sn2, NdNi4Sn2, CeNi4Sn2

### PtCl3
Space group R-3 (No. 148), 144 atoms in the conventional cell
Cell: a = 21.101 Å, c = 8.546 Å
Pt ×18; neighbours 6 Cl at 2.28–2.41 Å
Pt ×18; neighbours 5 Cl at 2.30–2.82 Å
Cl ×18; neighbours 2 Pt at 2.30–2.82 Å
Cl ×18; neighbours 1 Pt at 2.28 Å
Cl ×18; neighbours 2 Pt at 2.30 Å
Cl ×18; neighbours 2 Pt at 2.30 Å
Cl ×18; neighbours 2 Pt at 2.32 Å
Cl ×18; neighbours 2 Pt at 2.37–2.41 Å
Volume 91.5 Å³ per formula unit, formation energy −0.495 eV/atom
Same arrangement of atoms: PtBr3